Crystal structure (calculated, ±1.2 kcal/mol per atom)

CrFe2Al
Space group Fm-3m (No. 225), 16 atoms in the conventional cell
Cell: a = 5.689 Å
Al ×4; neighbours 8 Fe at 2.46 Å, 6 Cr at 2.84 Å
Cr ×4; neighbours 8 Fe at 2.46 Å, 6 Al at 2.84 Å
Fe ×8; neighbours 4 Cr at 2.46 Å, 4 Al at 2.46 Å, 6 Fe at 2.84 Å
Volume 46.0 Å³ per formula unit, formation energy -8 kcal/mol